Relaxed crystal structures (calculated, machine-learned potential, ±5 kJ/mol per atom)

### SnO
Space group P1 (No. 1), 80 atoms in the conventional cell
Cell: a = 10.769 Å, b = 11.962 Å, c = 12.405 Å, α = 93.23 °, β = 92.21 °, γ = 97.86 °
Sn: neighbours 1 to 5 O at 1.96–2.85 Å
O: neighbours 2 to 4 Sn at 1.96–2.85 Å
Volume 39.5 Å³ per formula unit, formation energy -243 kJ/mol

### Fe5Sb4
Space group Imm2 (No. 44), 18 atoms in the conventional cell
Cell: a = 4.083 Å, b = 10.253 Å, c = 7.142 Å
Fe ×4 at 0.5000 0.3806 0.4979; neighbours 4 Fe at 2.45–2.63 Å, 6 Sb at 2.70–2.89 Å
Fe ×4 at 0.5000 0.8684 0.5026; neighbours 3 Fe at 2.55–2.78 Å, 6 Sb at 2.57–2.67 Å
Fe ×2 at 0.5000 0.0000 0.8429; neighbours 5 Sb at 2.52–2.62 Å, 6 Fe at 2.63–2.78 Å
Sb ×4 at 0.0000 0.2448 0.3311; neighbours 7 Fe at 2.62–2.74 Å, 1 Sb at 3.30 Å
Sb ×2 at 0.0000 0.0000 0.6312; neighbours 8 Fe at 2.54–2.89 Å, 2 Sb at 3.30 Å
Sb ×2 at 0.5000 0.0000 0.1960; neighbours 7 Fe at 2.52–2.77 Å
Volume 149.5 Å³ per formula unit, formation energy 8 kJ/mol